TiO2 with oxides of the 3d metals (calculated, ±0.08 eV)

element: Mn, Co, Ni, Zn
reaction: MnO + TiO2 ⟶ MnTiO3, CoO + TiO2 ⟶ CoTiO3, NiO + TiO2 ⟶ NiTiO3, ZnO + TiO2 ⟶ ZnTiO3
energy per formula unit of product (eV): -0.40, -0.27, -0.17, -0.06

TiO2 with oxides of group 12 (±1.9 kcal/mol)

| element | reaction | energy per formula unit of product (kcal/mol) |
| --- | --- | --- |
| Zn | ZnO + TiO2 → ZnTiO3 | -1 |
| Cd | CdO + TiO2 → CdTiO3 | -6 |
| Hg | HgO + TiO2 → HgTiO3 | 4 |

BaF2 with fluorides of the lanthanides (±0.08 eV)

- Er: reaction 2 ErF3 + BaF2 ⟶ BaEr2F8, reaction energy per formula unit formed -0.37 eV
- Yb: reaction 2 YbF3 + BaF2 ⟶ BaYb2F8, reaction energy per formula unit formed -0.41 eV
- Lu: reaction 2 LuF3 + BaF2 ⟶ BaLu2F8, reaction energy per formula unit formed -0.70 eV